Relaxed crystal structures (computed, from a machine-learned potential, ±1.2 kcal/mol per atom)

CuGd3SnS7
Space group P6_3 (No. 173), 24 atoms in the conventional cell
Cell: a = 9.810 Å, c = 6.041 Å
Gd ×6 at 0.8562 0.2152 0.2630
Cu ×2 at 0.0000 0.0000 0.6727
Sn ×2 at 0.3333 0.6667 0.3330
S ×6 at 0.5662 0.0832 0.0082
S ×2 at 0.3333 0.6667 0.9443
S ×6 at 0.1528 0.2618 0.2070
Volume 251.8 Å³ per formula unit, formation energy -467 kcal/mol
Same arrangement of atoms: CuY3GeS7, CuSm3SnS7, CuHo3SnS7, ZnLa3AlS7

---

HoFeNi4
Space group P-6m2 (No. 187), 6 atoms in the conventional cell
Cell: a = 4.919 Å, c = 3.917 Å
Ho ×1 at 0.0000 0.0000 0.0000
Fe ×1 at 0.3333 0.6667 0.0000
Ni ×1 at 0.6667 0.3333 0.0000
Ni ×3 at 0.9983 0.4992 0.5000
Volume 82.1 Å³ per formula unit, formation energy -32 kcal/mol
Same arrangement of atoms: DyFeNi4, TmCo4Al, YbCu4Al, YCo4Al

---

NaHoF4
Space group P4/mmm (No. 123), 6 atoms in the conventional cell
Cell: a = 3.781 Å, c = 5.435 Å
Na ×1 at 0.0000 0.0000 0.0000
Ho ×1 at 0.5000 0.5000 0.5000
F ×4 at 0.5000 0.0000 0.7316
Volume 77.7 Å³ per formula unit, formation energy -548 kcal/mol
Same arrangement of atoms: BaSrI4, CeThO4, PaInO4, MgTiH4

---

SrHg11
Space group Pm-3m (No. 221), 36 atoms in the conventional cell
Cell: a = 9.438 Å
Sr ×3 at 0.5000 0.5000 0.0000
Hg ×1 at 0.0000 0.0000 0.0000
Hg ×8 at 0.6542 0.6542 0.3458
Hg ×12 at 0.8449 0.8449 0.5000
Hg ×12 at 0.7666 0.7666 0.0000
Volume 280.2 Å³ per formula unit, formation energy -54 kcal/mol
Same arrangement of atoms: BaHg11, RbHg11

* * *

### Pb2VAs2O9
Space group P2_1 (No. 4), 56 atoms in the conventional cell
Cell: a = 6.949 Å, b = 16.459 Å, c = 7.209 Å, β = 116.23 °
V ×2 at 0.2509 0.2563 0.9676
V ×2 at 0.7501 0.7443 0.5325
As ×2 at 0.2631 0.4189 0.2448
As ×2 at 0.7606 0.5808 0.2449
As ×2 at 0.7536 0.1644 0.2594
As ×2 at 0.2534 0.8358 0.2616
Pb ×2 at 0.3127 0.0368 0.2487
Pb ×2 at 0.8139 0.9631 0.2537
Pb ×2 at 0.7669 0.3764 0.2316
Pb ×2 at 0.2615 0.6233 0.2329
O ×2 at 0.9517 0.2850 0.9264
O ×2 at 0.0613 0.7334 0.5925
O ×2 at 0.3755 0.9001 0.1661
O ×2 at 0.6530 0.1095 0.3935
O ×2 at 0.4313 0.0301 0.9511
O ×2 at 0.5615 0.9881 0.6057
O ×2 at 0.8733 0.0987 0.1649
O ×2 at 0.1615 0.8926 0.4003
O ×2 at 0.0672 0.4664 0.0451
O ×2 at 0.9455 0.5141 0.3940
O ×2 at 0.4415 0.7181 0.9294
O ×2 at 0.5693 0.2631 0.5998
O ×2 at 0.2444 0.2894 0.7525
O ×2 at 0.7560 0.7130 0.7487
O ×2 at 0.3807 0.3545 0.1405
O ×2 at 0.6682 0.6368 0.3864
O ×2 at 0.1325 0.1460 0.8681
O ×2 at 0.8226 0.8614 0.6100
Volume 184.9 Å³ per formula unit, formation energy -550 kcal/mol

### AgUIO6
Space group P2_1/c (No. 14), 144 atoms in the conventional cell
Cell: a = 15.034 Å, b = 8.021 Å, c = 21.362 Å, β = 122.98 °
U ×4 at 0.5289 0.7376 0.1194
U ×4 at 0.7760 0.5316 0.7815
U ×4 at 0.0385 0.7627 0.9105
U ×4 at 0.2275 0.0051 0.2199
Ag ×4 at 0.9994 0.4820 0.2584
Ag ×4 at 0.2582 0.7637 0.5903
Ag ×4 at 0.7226 0.7327 0.4034
Ag ×4 at 0.5069 0.9827 0.2576
I ×4 at 0.2752 0.4673 0.9548
I ×4 at 0.4402 0.7352 0.3572
I ×4 at 0.0053 0.2327 0.3968
I ×4 at 0.2923 0.5372 0.4398
O ×4 at 0.9649 0.5028 0.8876
O ×4 at 0.8089 0.9888 0.7120
O ×4 at 0.5853 0.0475 0.9698
O ×4 at 0.3999 1.0000 0.8445
O ×4 at 0.0498 0.7423 0.8300
O ×4 at 0.5960 0.7099 0.0701
O ×4 at 0.2017 0.9214 0.9696
O ×4 at 0.1732 0.4649 0.2790
O ×4 at 0.9430 0.7922 0.6614
O ×4 at 0.0209 0.5280 0.6273
O ×4 at 0.1849 0.5636 0.9761
O ×4 at 0.6773 0.7607 0.7292
O ×4 at 0.4725 0.2101 0.1760
O ×4 at 0.3964 0.9590 0.5363
O ×4 at 0.5801 0.4741 0.1711
O ×4 at 0.8588 0.2394 0.3327
O ×4 at 0.2825 0.4830 0.1608
O ×4 at 0.0502 0.7152 0.4997
O ×4 at 0.1376 0.2667 0.6595
O ×4 at 0.2703 0.9900 0.1532
O ×4 at 0.4508 0.7359 0.6616
O ×4 at 0.7268 0.7372 0.0104
O ×4 at 0.2964 0.7393 0.4050
O ×4 at 0.6893 0.2637 0.7321
Volume 135.1 Å³ per formula unit, formation energy -341 kcal/mol

### Fe3H2P2O10
Space group P2_1/c (No. 14), 34 atoms in the conventional cell
Cell: a = 7.232 Å, b = 7.505 Å, c = 7.477 Å, β = 120.13 °
Fe ×2 at 0.5000 0.5000 0.5000
Fe ×4 at 0.7678 0.7689 0.4894
P ×4 at 0.2534 0.8884 0.2577
H ×4 at 0.8930 0.9399 0.2952
O ×4 at 0.1861 0.9978 0.3874
O ×4 at 0.0697 0.7701 0.1112
O ×4 at 0.3177 0.0168 0.1367
O ×4 at 0.4490 0.7703 0.3936
O ×4 at 0.7632 0.8672 0.2358
Volume 175.5 Å³ per formula unit, formation energy -782 kcal/mol

### IrPdZn2
Space group Fm-3m (No. 225), 16 atoms in the conventional cell
Cell: a = 6.014 Å
Zn ×8 at 0.2500 0.2500 0.7500
Ir ×4 at 0.0000 0.5000 0.0000
Pd ×4 at 0.0000 0.5000 0.5000
Volume 54.4 Å³ per formula unit, formation energy -38 kcal/mol
Same arrangement of atoms: Ta2VFe, LiScRh2, Ti2OsCu, HfRu2Ga